Lowest-energy products of mixtures of solids, 0 K (computed, machine-learned potential)

Y2Te3 + 27 Zn ⟶ 3 ZnTe + 2 YZn12   -0.17 ± 1.2 eV
3 SiS2 + 4 Sc ⟶ 3 Si + 2 Sc2S3   -15.07 ± 0.4 eV
BCl3 + ScCl3: no products of lower energy found
TaBr5 + MnBr2: no products of lower energy found
3 PtSe2 + 5 Bi ⟶ Bi2Se3 + 3 BiPtSe   -0.87 ± 0.5 eV
Ta3N5 + 5 Ce ⟶ 3 Ta + 5 CeN   -7.54 ± 1.1 eV

* * *

K2Se + Sm -> 2 K + SmSe   -0.68 ± 0.15 eV
WO2 + Co: no products of lower energy found
LaCl3 + Cu: no products of lower energy found
P2O5 + Hg: no products of lower energy found
CoI2 + Be -> Co + BeI2   -1.27 ± 0.08 eV
2 HF + Zn -> H2 + ZnF2   -1.46 ± 0.3 eV
ZrBr4 + IrBr3: no products of lower energy found
Lu2Te3 + MgTe: no products of lower energy found

* * *

GdBr3 + AcBr3: no products of lower energy found
SrI2 + Dy: no products of lower energy found
3 MnBr2 + 2 Tb = 3 Mn + 2 TbBr3   −414 ± 20 kJ/mol
YN + PmN: no products of lower energy found
GeSe2 + PuSe2: no products of lower energy found
CCl3 + IrCl3: no products of lower energy found